# Crystal structures of Mg6HfNbO8 (computed, machine-learned potential, ±2 kcal/mol)

1) P4/mmm, 164.0 Å³ per formula unit, relative energy 60.9 kcal/mol; a = 4.350 Å, c = 8.670 Å
   Hf: 6 O at 2.09–2.17 Å
   Mg: 6 O at 2.08–2.25 Å
   Nb: 6 O at 2.17–2.24 Å
   O: 0 to 2 Hf at 2.09–2.17 Å, 4 to 6 Mg at 2.08–2.25 Å, 0 to 2 Nb at 2.17–2.24 Å
2) Pmm2, 159.4 Å³ per formula unit, relative energy 0.0 kcal/mol; a = 4.246 Å, b = 8.652 Å, c = 4.339 Å
   Hf: 6 O at 2.14–2.26 Å
   Mg: 6 O at 2.03–2.26 Å
   Nb: 6 O at 2.13–2.31 Å
   O: 2 to 6 Mg at 2.03–2.26 Å, 0 to 2 Nb at 2.13–2.31 Å, 0 to 2 Hf at 2.14–2.26 Å

# Crystal structures of Mg6HfNi (±1.2 kcal/mol)

A) Pm, 160.1 Å³ per formula unit, relative energy 0.0 kcal/mol; a = 5.536 Å, b = 4.763 Å, c = 6.193 Å, β = 101.3 °
   Hf (0.615, 0.000, 0.419): 2 Ni at 2.64–3.11 Å, 12 Mg at 3.03–3.52 Å
   Mg (0.157, 0.000, 0.742): 1 Ni at 2.77 Å, 8 Mg at 2.91–3.20 Å, 2 Hf at 3.27–3.52 Å
   Mg (0.699, 0.000, 0.950): 1 Ni at 2.87 Å, 8 Mg at 2.95–3.29 Å, 2 Hf at 3.03–3.23 Å
   Mg (0.343, 0.500, 0.080): 9 Mg at 2.92–3.29 Å, 2 Ni at 3.06 Å, 2 Hf at 3.33 Å
   Mg (0.879, 0.500, 0.244): 2 Ni at 2.75 Å, 7 Mg at 2.83–3.18 Å, 2 Hf at 3.10 Å
   Mg (0.332, 0.500, 0.549): 7 Mg at 2.83–3.27 Å, 2 Ni at 2.96 Å, 2 Hf at 3.05 Å
   Mg (0.844, 0.500, 0.725): 9 Mg at 2.83–3.18 Å, 2 Hf at 3.15 Å
   Ni (0.132, 0.000, 0.292): 2 Hf at 2.64–3.11 Å, 8 Mg at 2.75–3.06 Å

B) Amm2, 160.7 Å³ per formula unit, relative energy 2.1 kcal/mol; a = 4.811 Å, b = 6.033 Å, c = 11.073 Å
   Hf (0.500, 0.500, 0.191): 2 Ni at 2.73 Å, 10 Mg at 2.99–3.32 Å
   Mg (0.000, 0.743, 0.080): 1 Ni at 2.91 Å, 8 Mg at 2.94–3.19 Å, 2 Hf at 3.08 Å
   Mg (0.000, 0.000, 0.324): 10 Mg at 2.98–3.19 Å, 2 Ni at 3.02 Å
   Mg (0.500, 0.256, 0.426): 8 Mg at 2.95–3.27 Å, 2 Hf at 2.99–3.32 Å, 2 Ni at 3.11 Å
   Mg (0.500, 0.000, 0.166): 10 Mg at 2.98–3.27 Å, 2 Hf at 3.03 Å
   Ni (0.000, 0.500, 0.307): 2 Hf at 2.73 Å, 8 Mg at 2.91–3.11 Å

# Crystal structures of Mg6HfSb

1) Amm2, 175.1 Å³ per formula unit, relative energy 1.3 kcal/mol
   Hf: 2 Sb at 3.01 Å, 10 Mg at 3.14–3.19 Å
   Mg: 8 Mg at 2.99–3.18 Å, 2 Hf at 3.14–3.19 Å, 2 Sb at 3.15–3.17 Å
   Mg: 8 Mg at 2.91–3.22 Å, 2 Hf at 3.17 Å, 2 Sb at 3.21 Å
   Mg: 10 Mg at 3.01–3.22 Å, 2 Sb at 3.17 Å
   Mg: 10 Mg at 3.01–3.18 Å, 2 Hf at 3.14 Å
   Sb: 2 Hf at 3.01 Å, 10 Mg at 3.15–3.21 Å

2) Amm2, 175.0 Å³ per formula unit, relative energy 0.0 kcal/mol
   Hf: 2 Sb at 3.05 Å, 10 Mg at 3.11–3.21 Å
   Mg: 8 Mg at 3.07–3.24 Å, 2 Sb at 3.12–3.16 Å, 2 Hf at 3.15 Å
   Mg: 10 Mg at 3.11–3.15 Å, 2 Sb at 3.21 Å
   Mg: 8 Mg at 3.07–3.33 Å, 2 Hf at 3.11–3.17 Å, 2 Sb at 3.18 Å
   Mg: 10 Mg at 3.11–3.16 Å, 2 Hf at 3.21 Å
   Sb: 2 Hf at 3.05 Å, 10 Mg at 3.12–3.21 Å